Sr3SbP polymorphs (computed, ±3 kJ/mol)

A) Pm, 187.6 Å³ per formula unit, relative energy 0.0 kJ/mol; a = 5.716 Å, b = 5.679 Å, c = 5.782 Å, β = 91.3 °
   Sr (0.539, 0.500, 0.998): 2 P at 2.84–2.96 Å, 8 Sr at 3.74–4.30 Å, 2 Sb at 3.76 Å
   Sr (0.496, 0.000, 0.458): 2 P at 2.85 Å, 2 Sb at 3.54–3.73 Å, 8 Sr at 3.90–4.22 Å
   Sr (0.001, 0.500, 0.466): 2 P at 2.85–2.89 Å, 2 Sb at 3.65 Å, 8 Sr at 3.74–4.30 Å
   Sb (0.966, 0.000, 0.070): 6 Sr at 3.54–3.76 Å
   P (0.498, 0.500, 0.507): 6 Sr at 2.84–2.96 Å

B) Cm, 209.0 Å³ per formula unit, relative energy 3.6 kJ/mol; a = 15.993 Å, b = 4.657 Å, c = 6.056 Å, β = 112.1 °
   Sr (0.698, 0.000, 0.398): 2 P at 3.12 Å, 2 Sb at 3.25 Å, 11 Sr at 4.00–4.76 Å
   Sr (0.389, 0.000, 0.088): 2 P at 3.11 Å, 2 Sb at 3.28 Å, 8 Sr at 4.00–4.76 Å
   Sr (0.619, 0.500, 0.819): 2 P at 3.03 Å, 2 Sb at 3.22 Å, 7 Sr at 4.00–4.66 Å
   Sb (0.545, 0.500, 0.246): 6 Sr at 3.22–3.28 Å
   P (0.750, 0.000, 0.949): 6 Sr at 3.03–3.12 Å


Sr2FeSbO6 polymorphs (±6 kJ/mol)

A) C2/m, 122.4 Å³ per formula unit, relative energy 0.0 kJ/mol
   Sr: 12 O at 2.53–3.07 Å
   Fe: 6 O at 2.00 Å
   Sb: 6 O at 1.97 Å
   O: 1 Sb at 1.97 Å, 1 Fe at 2.00 Å, 4 Sr at 2.53–3.07 Å
   O: 1 Sb at 1.97 Å, 1 Fe at 2.00 Å, 4 Sr at 2.63–2.94 Å
B) Fm-3m, 122.7 Å³ per formula unit, relative energy 7.0 kJ/mol
   Sr: 12 O at 2.79 Å
   Fe: 6 O at 1.99 Å
   Sb: 6 O at 1.96 Å
   O: 1 Sb at 1.96 Å, 1 Fe at 1.99 Å, 4 Sr at 2.79 Å


Crystal structures (±1.2 kcal/mol per atom)

SrMg14Sb
Space group Amm2 (No. 38), 32 atoms in the conventional cell
Cell: a = 10.532 Å, b = 6.401 Å, c = 11.483 Å
Sr ×2 at 0.5000 0.5000 0.6683; neighbours 2 Sb at 3.20 Å, 10 Mg at 3.28–3.37 Å
Mg ×2 at 0.0000 0.5000 0.6687; neighbours 12 Mg at 3.14–3.29 Å
Mg ×2 at 0.0000 0.0000 0.6727; neighbours 12 Mg at 3.14–3.36 Å
Mg ×4 at 0.5000 0.7577 0.4204; neighbours 8 Mg at 3.10–3.33 Å, 2 Sb at 3.12–3.46 Å, 2 Sr at 3.28 Å
Mg ×4 at 0.0000 0.7461 0.4168; neighbours 12 Mg at 3.12–3.36 Å
Mg ×8 at 0.2363 0.7522 0.5803; neighbours 10 Mg at 3.12–3.35 Å, 1 Sb at 3.31 Å, 1 Sr at 3.37 Å
Mg ×4 at 0.2394 0.0000 0.3363; neighbours 11 Mg at 3.14–3.35 Å, 1 Sr at 3.36 Å
Mg ×4 at 0.2598 0.5000 0.3337; neighbours 11 Mg at 3.18–3.32 Å, 1 Sb at 3.25 Å
Sb ×2 at 0.5000 0.0000 0.6557; neighbours 10 Mg at 3.12–3.46 Å, 2 Sr at 3.20 Å
Volume 387.1 Å³ per formula unit, formation energy -15 kcal/mol

Mg6HfMn
Space group Amm2 (No. 38), 16 atoms in the conventional cell
Cell: a = 4.944 Å, b = 6.206 Å, c = 11.055 Å
Hf ×2 at 0.0000 0.5000 0.1806; neighbours 2 Mn at 2.92 Å, 10 Mg at 3.07–3.27 Å
Mg ×4 at 0.5000 0.7434 0.0804; neighbours 8 Mg at 3.02–3.18 Å, 2 Mn at 3.06–3.28 Å, 2 Hf at 3.10 Å
Mg ×2 at 0.5000 0.0000 0.3280; neighbours 10 Mg at 3.05–3.17 Å, 2 Mn at 3.10 Å
Mg ×4 at 0.0000 0.2557 0.4219; neighbours 8 Mg at 3.03–3.24 Å, 2 Hf at 3.07–3.27 Å, 2 Mn at 3.11 Å
Mg ×2 at 0.0000 0.0000 0.1661; neighbours 10 Mg at 3.05–3.24 Å, 2 Hf at 3.11 Å
Mn ×2 at 0.5000 0.5000 0.3207; neighbours 2 Hf at 2.92 Å, 10 Mg at 3.06–3.28 Å
Volume 169.6 Å³ per formula unit, formation energy 23 kcal/mol

CuH12C6N4Br6
Space group P-1 (No. 2), 58 atoms in the conventional cell
Cell: a = 7.451 Å, b = 8.123 Å, c = 14.009 Å, α = 98.68 °, β = 99.93 °, γ = 103.37 °
Cu ×2 at 0.7840 0.7823 0.7503; neighbours 4 Br at 2.37–2.41 Å
H ×2 at 0.3752 0.5239 0.1141; neighbours 1 N at 1.02 Å
H ×2 at 0.1131 0.6795 0.8794; neighbours 1 N at 1.02 Å
H ×2 at 0.9868 0.1226 0.6366; neighbours 1 N at 1.02 Å
H ×2 at 0.1540 0.4101 0.4394; neighbours 1 N at 1.02 Å
H ×2 at 0.2687 0.7966 0.1734; neighbours 1 C at 1.09 Å
H ×2 at 0.4933 0.8647 0.1443; neighbours 1 C at 1.09 Å
H ×2 at 0.3580 0.9331 0.9924; neighbours 1 C at 1.09 Å
H ×2 at 0.1483 0.9163 0.0378; neighbours 1 C at 1.09 Å
H ×2 at 0.4336 0.3223 0.5326; neighbours 1 C at 1.09 Å
H ×2 at 0.4166 0.5172 0.6049; neighbours 1 C at 1.09 Å
H ×2 at 0.2860 0.3691 0.7194; neighbours 1 C at 1.09 Å
H ×2 at 0.3574 0.1877 0.6655; neighbours 1 C at 1.09 Å
C ×2 at 0.3469 0.7913 0.1147; neighbours 2 H at 1.09 Å, 1 N at 1.47 Å, 1 C at 1.54 Å
C ×2 at 0.2553 0.8507 0.0231; neighbours 2 H at 1.09 Å, 1 N at 1.47 Å, 1 C at 1.54 Å
C ×2 at 0.3448 0.3826 0.5726; neighbours 2 H at 1.09 Å, 1 N at 1.47 Å, 1 C at 1.54 Å
C ×2 at 0.2789 0.2820 0.6509; neighbours 2 H at 1.09 Å, 1 N at 1.47 Å, 1 C at 1.54 Å
C ×2 at 0.2312 0.5625 0.9847; neighbours 2 N at 1.31 Å, 1 Br at 1.85 Å
C ×2 at 0.0273 0.2563 0.5257; neighbours 2 N at 1.31 Å, 1 Br at 1.85 Å
Br ×2 at 0.6640 0.9524 0.6446; neighbours 1 Cu at 2.37 Å
Br ×2 at 0.1020 0.9565 0.7962; neighbours 1 Cu at 2.38 Å
Br ×2 at 0.8477 0.5039 0.7167; neighbours 1 Cu at 2.41 Å
Br ×2 at 0.5292 0.7118 0.8307; neighbours 1 Cu at 2.37 Å
Br ×2 at 0.1747 0.3398 0.9123; neighbours 1 C at 1.85 Å
Br ×2 at 0.7828 0.1927 0.4517; neighbours 1 C at 1.85 Å
N ×2 at 0.3352 0.6100 0.0745; neighbours 1 H at 1.02 Å, 2 C at 1.31–1.47 Å
N ×2 at 0.1695 0.6868 0.9518; neighbours 1 H at 1.02 Å, 2 C at 1.31–1.47 Å
N ×2 at 0.0801 0.1948 0.6042; neighbours 1 H at 1.02 Å, 2 C at 1.31–1.47 Å
N ×2 at 0.1653 0.3682 0.5047; neighbours 1 H at 1.02 Å, 2 C at 1.31–1.47 Å
Volume 398.1 Å³ per formula unit, formation energy -129 kcal/mol